Crystal structures (calculated, from a machine-learned potential, ±0.05 eV/atom)

MgMoW2Te2Se2S2
Space group Cm (No. 8), 20 atoms in the conventional cell
Cell: a = 5.750 Å, b = 3.320 Å, c = 32.746 Å, β = 92.64 °
Mg ×2 at 0.2146 0.0000 0.7574; neighbours 1 S at 2.64 Å, 1 Se at 2.91 Å
Te ×2 at 0.3111 0.5000 0.4877; neighbours 3 W at 2.69 Å
Te ×2 at 0.2809 0.5000 0.3725; neighbours 3 W at 2.69 Å
Mo ×2 at 0.3481 0.5000 0.6306; neighbours 6 S at 2.43 Å
W ×2 at 0.0830 0.5000 0.8971; neighbours 6 Se at 2.53 Å
W ×2 at 0.1293 0.0000 0.4300; neighbours 6 Te at 2.69 Å, 6 W at 3.32 Å
Se ×2 at 0.2629 0.0000 0.9476; neighbours 3 W at 2.53 Å
Se ×2 at 0.2363 0.0000 0.8462; neighbours 3 W at 2.54 Å, 1 Mg at 2.91 Å
S ×2 at 0.1694 0.0000 0.5847; neighbours 3 Mo at 2.43 Å
S ×2 at 0.1935 0.0000 0.6766; neighbours 3 Mo at 2.44 Å, 1 Mg at 2.64 Å
Volume 312.2 Å³ per formula unit, formation energy -0.430 eV/atom

---

Mg14NiCd
Space group P-6m2 (No. 187), 16 atoms in the conventional cell
Cell: a = 6.234 Å, c = 9.975 Å
Mg ×3 at 0.9951 0.4976 0.0000; neighbours 10 Mg at 3.01–3.16 Å, 2 Ni at 3.12 Å
Mg ×3 at 0.0017 0.5009 0.5000; neighbours 10 Mg at 3.06–3.18 Å, 2 Cd at 3.12 Å
Mg ×6 at 0.1611 0.8389 0.2387; neighbours 1 Ni at 2.95 Å, 10 Mg at 3.01–3.22 Å, 1 Cd at 3.13 Å
Mg ×2 at 0.6667 0.3333 0.2522; neighbours 12 Mg at 3.06–3.12 Å
Cd ×1 at 0.0000 0.0000 0.5000; neighbours 12 Mg at 3.12–3.13 Å
Ni ×1 at 0.0000 0.0000 0.0000; neighbours 12 Mg at 2.95–3.12 Å
Volume 335.7 Å³ per formula unit, formation energy 0.008 eV/atom

---

La2MoO5
Space group I4/m (No. 87), 32 atoms in the conventional cell
Cell: a = 8.900 Å, c = 6.049 Å
La ×8 at 0.1101 0.3214 0.5000; neighbours 8 O at 2.40–2.59 Å
Mo ×4 at 0.0000 0.0000 0.7981; neighbours 4 O at 1.91 Å, 1 Mo at 2.44 Å
O ×4 at 0.0000 0.5000 0.2500; neighbours 4 La at 2.40 Å
O ×16 at 0.3117 0.4062 0.2343; neighbours 1 Mo at 1.91 Å, 3 La at 2.52–2.59 Å
Volume 119.8 Å³ per formula unit, formation energy -3.106 eV/atom

---

TaMo2C3
Space group P-3m1 (No. 164), 6 atoms in the conventional cell
Cell: a = 3.096 Å, c = 7.604 Å
Ta ×1 at 0.0000 0.0000 0.5000; neighbours 6 C at 2.20 Å, 6 Mo at 3.09 Å, 6 Ta at 3.10 Å
Mo ×2 at 0.3333 0.6667 0.1689; neighbours 6 C at 2.18–2.20 Å, 3 Ta at 3.09 Å, 9 Mo at 3.10–3.13 Å
C ×1 at 0.0000 0.0000 0.0000; neighbours 6 Mo at 2.20 Å
C ×2 at 0.3333 0.6667 0.6676; neighbours 3 Mo at 2.18 Å, 3 Ta at 2.20 Å
Volume 63.1 Å³ per formula unit, formation energy -0.152 eV/atom


Crystal structures (±0.7 kcal/mol per atom)

### NaSmMn4O12
Space group P4/mmm (No. 123), 18 atoms in the conventional cell
Cell: a = 5.204 Å, c = 7.436 Å
Na ×1 at 0.5000 0.5000 0.5000; neighbours 12 O at 2.60–2.75 Å
Sm ×1 at 0.0000 0.0000 0.0000; neighbours 12 O at 2.49–2.60 Å
Mn ×4 at 0.0000 0.5000 0.7388; neighbours 6 O at 1.78–1.94 Å
O ×8 at 0.2423 0.2423 0.7671; neighbours 2 Mn at 1.85 Å, 1 Sm at 2.49 Å, 1 Na at 2.75 Å
O ×2 at 0.0000 0.5000 0.5000; neighbours 2 Mn at 1.78 Å, 2 Na at 2.60 Å
O ×2 at 0.0000 0.5000 0.0000; neighbours 2 Mn at 1.94 Å, 2 Sm at 2.60 Å
Volume 201.4 Å³ per formula unit, formation energy -658 kcal/mol
Same arrangement of atoms: KEuFe4O12, KSmFe4O12, CaNi4EuO12, SrEuW4O12

### Li2CoP5O15
Space group P2_1/m (No. 11), 46 atoms in the conventional cell
Cell: a = 4.909 Å, b = 12.972 Å, c = 8.846 Å, β = 100.47 °
Li ×4 at 0.4937 0.1168 0.4358; neighbours 4 O at 2.09–2.21 Å
Co ×2 at 0.0000 0.0000 0.0000; neighbours 6 O at 1.89–1.90 Å
P ×2 at 0.0199 0.7500 0.4971; neighbours 4 O at 1.47–1.62 Å
P ×4 at 0.1574 0.4283 0.6924; neighbours 4 O at 1.48–1.59 Å
P ×4 at 0.5031 0.3614 0.9789; neighbours 4 O at 1.49–1.57 Å
O ×4 at 0.0105 0.0036 0.7873; neighbours 1 P at 1.49 Å, 1 Co at 1.89 Å
O ×4 at 0.8098 0.1266 0.9956; neighbours 1 P at 1.49 Å, 1 Co at 1.89 Å
O ×4 at 0.6977 0.9765 0.4220; neighbours 1 P at 1.48 Å, 2 Li at 2.09 Å
O ×4 at 0.6546 0.9323 0.9353; neighbours 1 P at 1.50 Å, 1 Co at 1.90 Å
O ×2 at 0.7357 0.2500 0.3787; neighbours 1 P at 1.47 Å, 2 Li at 2.21 Å
O ×4 at 0.3717 0.3571 0.8029; neighbours 2 P at 1.57–1.59 Å
O ×4 at 0.0613 0.8452 0.3855; neighbours 2 P at 1.59–1.62 Å
O ×2 at 0.5549 0.7500 0.9654; neighbours 2 P at 1.57 Å
O ×2 at 0.2685 0.2500 0.4751; neighbours 1 P at 1.48 Å, 2 Li at 2.11 Å
Volume 276.9 Å³ per formula unit, formation energy -1235 kcal/mol

### ErFe2O4
Space group R-3m (No. 166), 21 atoms in the conventional cell
Cell: a = 3.456 Å, c = 24.882 Å
Er ×3 at 0.3333 0.6667 0.6667; neighbours 8 O at 2.25–3.19 Å
Fe ×6 at 0.0000 0.0000 0.7870; neighbours 5 O at 1.96–2.11 Å
O ×6 at 0.0000 0.0000 0.8720; neighbours 4 Fe at 2.00–2.11 Å, 1 Er at 3.19 Å
O ×6 at 0.0000 0.0000 0.7083; neighbours 1 Fe at 1.96 Å, 3 Er at 2.25 Å
Volume 85.8 Å³ per formula unit, formation energy -390 kcal/mol
Same arrangement of atoms: YFe2O4, SmFe2O4, TmFe2O4